# Crystal structure (calculated, ±0.05 eV per atom)

Na3Tc
Space group P6_3/mmc (No. 194), 8 atoms in the conventional cell
Cell: a = 6.723 Å, c = 5.495 Å
Na ×6 at 0.3496 0.1748 0.7500; neighbours 8 Na at 3.20–3.53 Å, 4 Tc at 3.31–3.36 Å
Tc ×2 at 0.6667 0.3333 0.2500; neighbours 12 Na at 3.31–3.36 Å
Volume 107.5 Å³ per formula unit, formation energy 4.22 eV per formula unit